Relaxed crystal structures (calculated, machine-learned potential, ±1.2 kcal/mol per atom)

Cs2RbGaBr6
Space group Fm-3m (No. 225), 40 atoms in the conventional cell
Cell: a = 11.327 Å
Cs ×8 at 0.2500 0.7500 0.7500; neighbours 12 Br at 4.02 Å
Rb ×4 at 0.0000 0.5000 0.5000; neighbours 6 Br at 3.15 Å
Ga ×4 at 0.0000 0.5000 0.0000; neighbours 6 Br at 2.51 Å
Br ×24 at 0.7218 0.0000 0.0000; neighbours 1 Ga at 2.51 Å, 1 Rb at 3.15 Å, 4 Cs at 4.02 Å
Volume 363.3 Å³ per formula unit, formation energy -370 kcal/mol
Same arrangement of atoms: Cs2AlInH6, Cs2TlFeF6, K2TlInF6, K2NaFeF6

Cs2Hg2H2I4Br2O
Space group Pc (No. 7), 26 atoms in the conventional cell
Cell: a = 7.328 Å, b = 13.246 Å, c = 8.750 Å, β = 93.32 °
Cs ×2 at 0.3641 0.6983 0.6856; neighbours 1 O at 3.26 Å, 3 Br at 3.52–3.83 Å, 6 I at 3.87–4.34 Å
Cs ×2 at 0.9010 0.8219 0.0514; neighbours 1 O at 3.17 Å, 2 Br at 3.52–3.58 Å, 6 I at 3.84–4.31 Å
Hg ×2 at 0.8152 0.5629 0.3984; neighbours 3 I at 2.63–3.55 Å, 2 Br at 2.92–3.16 Å
Hg ×2 at 0.8220 0.8596 0.5471; neighbours 2 I at 2.69–2.72 Å, 2 Br at 2.74 Å
H ×2 at 0.3602 0.8823 0.0083; neighbours 1 O at 0.96 Å
H ×2 at 0.3859 0.7894 0.1093; neighbours 1 O at 0.97 Å
I ×2 at 0.5762 0.4494 0.5341; neighbours 2 Hg at 2.64–3.55 Å, 3 Cs at 3.87–4.31 Å
I ×2 at 0.1301 0.5953 0.2771; neighbours 1 Hg at 2.63 Å, 3 Cs at 3.92–4.34 Å
I ×2 at 0.5983 0.9652 0.7253; neighbours 1 Hg at 2.72 Å, 3 Cs at 3.94–3.99 Å
I ×2 at 0.1321 0.9226 0.4261; neighbours 1 Hg at 2.69 Å, 3 Cs at 3.84–4.05 Å
Br ×2 at 0.6052 0.7484 0.3441; neighbours 2 Hg at 2.74–2.92 Å, 2 Cs at 3.58–3.62 Å
Br ×2 at 0.8864 0.6843 0.7068; neighbours 2 Hg at 2.74–3.16 Å, 3 Cs at 3.52–3.83 Å
O ×2 at 0.3287 0.8116 0.0128; neighbours 2 H at 0.96 Å, 2 Cs at 3.17–3.26 Å
Volume 424.0 Å³ per formula unit, formation energy -320 kcal/mol